Crystal structure (calculated, ±0.03 eV/atom)

### NaCa3C2O7F3
Space group P3_121 (No. 152), 48 atoms in the conventional cell
Cell: a = 6.637 Å, c = 15.138 Å
Na ×3 at 0.2849 0.0000 0.3333; neighbours 2 F at 2.26 Å, 6 O at 2.40–2.64 Å
Ca ×6 at 0.6220 0.9977 0.5040; neighbours 3 F at 2.23–2.39 Å, 6 O at 2.46–2.82 Å
Ca ×3 at 0.3832 0.3832 0.5000; neighbours 3 F at 2.25–2.27 Å, 6 O at 2.52–2.66 Å
C ×6 at 0.5749 0.3318 0.6645; neighbours 3 O at 1.28 Å
O ×3 at 0.0000 0.7937 0.6667; neighbours 2 Ca at 2.82 Å
O ×6 at 0.6342 0.9262 0.6693; neighbours 1 C at 1.28 Å, 1 Na at 2.40 Å, 2 Ca at 2.54 Å
O ×6 at 0.6842 0.3654 0.7383; neighbours 1 C at 1.29 Å, 3 Ca at 2.46–2.66 Å, 1 Na at 2.64 Å
O ×6 at 0.3223 0.6640 0.7422; neighbours 1 C at 1.29 Å, 3 Ca at 2.47–2.52 Å, 1 Na at 2.61 Å
F ×6 at 0.2676 0.0039 0.4826; neighbours 3 Ca at 2.25–2.39 Å, 1 Na at 2.26 Å
F ×3 at 0.2743 0.0000 0.8333; neighbours 3 Ca at 2.23–2.27 Å
Volume 192.5 Å³ per formula unit, formation energy -2.583 eV/atom